## Relaxed crystal structures (calculated, machine-learned potential, ±0.05 eV/atom)

Ca3Ir4Sn13
Space group Pm-3n (No. 223), 40 atoms in the conventional cell
Cell: a = 9.676 Å
Ca ×6 at 0.5000 0.0000 0.7500
Sn ×2 at 0.5000 0.5000 0.5000
Sn ×24 at 0.6517 0.1971 0.5000
Ir ×8 at 0.7500 0.2500 0.7500
Volume 452.9 Å³ per formula unit, formation energy -0.479 eV/atom
Same arrangement of atoms: Ca3Rh4Sn13, Sr3Ir4Sn13, Sr3Rh4Pb13

KCa3
Space group I4/mmm (No. 139), 8 atoms in the conventional cell
Cell: a = 5.806 Å, c = 11.353 Å
K ×2 at 0.0000 0.0000 0.0000
Ca ×4 at 0.0000 0.5000 0.2500
Ca ×2 at 0.0000 0.0000 0.5000
Volume 191.3 Å³ per formula unit, formation energy 0.149 eV/atom
Same arrangement of atoms: AgIn3, PdAg3, MoRe3, In3Ga

K3Ca
Space group Fm-3m (No. 225), 16 atoms in the conventional cell
Cell: a = 9.939 Å
K ×8 at 0.7500 0.7500 0.2500
K ×4 at 0.0000 0.5000 0.5000
Ca ×4 at 0.0000 0.5000 0.0000
Volume 245.5 Å³ per formula unit, formation energy 0.135 eV/atom
Same arrangement of atoms: Au3Ge, LiYb3, Na3In

KCa3
Space group Pm-3m (No. 221), 4 atoms in the conventional cell
Cell: a = 5.753 Å
K ×1 at 0.0000 0.0000 0.0000
Ca ×3 at 0.0000 0.5000 0.5000
Volume 190.4 Å³ per formula unit, formation energy 0.155 eV/atom
Same arrangement of atoms: Sr3Sn, Sc3In, Na3Ga, MoPt3